## Crystal structures of BaSrGdBiO6 (computed, ±1.5 kcal/mol)

A) P4_2, 153.9 Å³ per formula unit, energy above the lowest 0.0 kcal/mol
   Ba: 12 O at 2.68–3.60 Å
   Sr: 8 to 10 O at 2.53–3.38 Å
   Gd: 6 O at 2.24–2.29 Å
   Bi: 6 O at 2.08–2.11 Å
   O: 1 Bi at 2.08–2.11 Å, 1 Gd at 2.24–2.29 Å, 1 to 2 Sr at 2.53–3.38 Å, 2 Ba at 2.68–3.60 Å

B) P-1, 153.8 Å³ per formula unit, energy above the lowest 0.7 kcal/mol
   Ba: 12 O at 2.69–3.63 Å
   Sr: 8 O at 2.55–3.10 Å
   Gd: 6 O at 2.24–2.28 Å
   Bi: 6 O at 2.08–2.10 Å
   O: 1 Bi at 2.08–2.10 Å, 1 Gd at 2.24–2.28 Å, 2 Ba at 2.69–3.63 Å, 1 to 2 Sr at 2.55–3.10 Å

C) F-43m, 156.7 Å³ per formula unit, energy above the lowest 11.7 kcal/mol
   Ba: 12 O at 3.03 Å
   Sr: 12 O at 3.03 Å
   Gd: 6 O at 2.22 Å
   Bi: 6 O at 2.06 Å
   O: 1 Bi at 2.06 Å, 1 Gd at 2.22 Å, 2 Ba at 3.03 Å, 2 Sr at 3.03 Å

---

## Crystal structures of Sr2GdBiO6

A) Pn-3, 150.4 Å³ per formula unit, energy above the lowest 8.1 kcal/mol; a = 8.441 Å; origin choice 2
   Sr (0.250, 0.250, 0.250): 12 O at 2.98 Å
   Sr (0.750, 0.750, 0.250): 8 O at 2.52–3.07 Å
   Gd (0.000, 0.000, 0.000): 6 O at 2.25 Å
   Bi (0.500, 0.500, 0.500): 6 O at 2.08 Å
   O (0.965, 0.043, 0.260): 1 Bi at 2.08 Å, 1 Gd at 2.25 Å, 3 Sr at 2.52–3.07 Å

B) Fm-3m, 153.9 Å³ per formula unit, energy above the lowest 24.5 kcal/mol; a = 8.506 Å
   Sr (0.750, 0.250, 0.250): 12 O at 3.01 Å
   Gd (0.500, 0.500, 0.000): 6 O at 2.20 Å
   Bi (0.000, 0.500, 0.000): 6 O at 2.05 Å
   O (0.741, 0.000, 0.000): 1 Bi at 2.05 Å, 1 Gd at 2.20 Å, 4 Sr at 3.01 Å

C) P2_1/c, 148.3 Å³ per formula unit, energy above the lowest 0.0 kcal/mol; a = 5.884 Å, b = 6.015 Å, c = 10.225 Å, β = 124.9 °
   Sr (0.261, 0.545, 0.250): 8 O at 2.50–2.98 Å
   Gd (0.000, 0.000, 0.000): 6 O at 2.26 Å
   Bi (0.500, 0.000, 0.500): 6 O at 2.09 Å
   O (0.167, 0.966, 0.261): 1 Bi at 2.09 Å, 1 Gd at 2.27 Å, 2 Sr at 2.50–2.61 Å
   O (0.641, 0.284, 0.448): 1 Bi at 2.09 Å, 1 Gd at 2.27 Å, 3 Sr at 2.52–2.98 Å
   O (0.736, 0.804, 0.452): 1 Bi at 2.09 Å, 1 Gd at 2.26 Å, 3 Sr at 2.53–2.98 Å

---

## Crystal structures of GdBi3 (±0.6 kcal/mol)

A) P6_3/mmc, 117.4 Å³ per formula unit, energy above the lowest 1.9 kcal/mol; a = 6.751 Å, c = 5.950 Å
   Gd (0.667, 0.333, 0.250): 12 Bi at 3.38–3.51 Å
   Bi (0.347, 0.173, 0.750): 8 Bi at 3.24–3.60 Å, 4 Gd at 3.38–3.51 Å
B) I4/mmm, 116.2 Å³ per formula unit, energy above the lowest 0.0 kcal/mol; a = 4.597 Å, c = 10.995 Å
   Gd (0.500, 0.500, 0.500): 12 Bi at 3.25–3.58 Å, 4 Gd at 4.60 Å
   Bi (0.000, 0.500, 0.250): 8 Bi at 3.25–3.58 Å, 4 Gd at 3.58 Å
   Bi (0.000, 0.000, 0.500): 4 Gd at 3.25 Å, 8 Bi at 3.58 Å